## Relaxed crystal structures (calculated, from a machine-learned potential, ±0.05 eV/atom)

### CrN2
Space group P1 (No. 1), 12 atoms in the conventional cell
Cell: a = 5.472 Å, b = 5.529 Å, c = 6.402 Å, α = 72.82 °, β = 87.26 °, γ = 84.44 °
Cr ×1 at 0.7839 0.4607 0.6376; neighbours 4 N at 1.62–1.95 Å
Cr ×1 at 0.9683 0.5219 0.2381; neighbours 6 N at 1.64–2.62 Å
Cr ×1 at 0.3002 0.3277 0.0040; neighbours 5 N at 1.68–2.27 Å
Cr ×1 at 0.7240 0.9706 0.1854; neighbours 4 N at 1.62–1.93 Å
N ×1 at 0.9904 0.3537 0.8946; neighbours 1 N at 1.32 Å, 3 Cr at 1.84–2.62 Å
N ×1 at 0.2679 0.5238 0.2080; neighbours 2 Cr at 1.64–1.92 Å
N ×1 at 0.4978 0.4298 0.7947; neighbours 2 Cr at 1.68–1.81 Å
N ×1 at 0.8173 0.8175 0.0123; neighbours 2 Cr at 1.62–1.97 Å
N ×1 at 0.8586 0.2545 0.5067; neighbours 2 Cr at 1.62–2.02 Å
N ×1 at 0.8980 0.2739 0.0946; neighbours 1 N at 1.32 Å, 3 Cr at 1.93–2.27 Å
N ×1 at 0.4001 0.0322 0.1627; neighbours 2 Cr at 1.70–1.78 Å
N ×1 at 0.8408 0.7425 0.4249; neighbours 3 Cr at 1.77–2.01 Å
Volume 46.0 Å³ per formula unit, formation energy 0.480 eV/atom

### Pb9As4S15
Space group R3m (No. 160), 84 atoms in the conventional cell
Cell: a = 17.783 Å, c = 8.067 Å
As ×9 at 0.2039 0.4078 0.3552; neighbours 3 S at 2.17–2.28 Å
As ×3 at 0.6667 0.3333 0.3578; neighbours 3 S at 2.24 Å
Pb ×18 at 0.9061 0.3343 0.3638; neighbours 6 S at 2.81–3.40 Å
Pb ×9 at 0.0930 0.1859 0.5184; neighbours 6 S at 2.85–3.06 Å
S ×18 at 0.0598 0.3071 0.3483; neighbours 1 As at 2.28 Å, 4 Pb at 2.81–3.40 Å
S ×9 at 0.7309 0.4617 0.4888; neighbours 1 As at 2.24 Å, 3 Pb at 2.91–3.06 Å
S ×9 at 0.9019 0.8037 0.4480; neighbours 1 As at 2.17 Å, 2 Pb at 3.00 Å
S ×9 at 0.1576 0.3152 0.7848; neighbours 5 Pb at 2.82–3.15 Å
Volume 736.5 Å³ per formula unit, formation energy −0.286 eV/atom

### Rb2AgSbI6
Space group Fm-3m (No. 225), 40 atoms in the conventional cell
Cell: a = 11.788 Å
Rb ×8 at 0.2500 0.7500 0.2500; neighbours 12 I at 4.17 Å
Ag ×4 at 0.5000 0.5000 0.5000; neighbours 6 I at 2.93 Å
Sb ×4 at 0.0000 0.5000 0.5000; neighbours 6 I at 2.97 Å
I ×24 at 0.2515 0.5000 0.5000; neighbours 1 Ag at 2.93 Å, 1 Sb at 2.97 Å, 4 Rb at 4.17 Å
Volume 409.5 Å³ per formula unit, formation energy −0.853 eV/atom

### Cu7Mn8O20
Space group P1 (No. 1), 70 atoms in the conventional cell
Cell: a = 5.738 Å, b = 5.863 Å, c = 24.131 Å, α = 87.33 °, β = 83.32 °, γ = 62.48 °
Mn: neighbours 4 to 6 O at 1.86–2.08 Å
Cu: neighbours 4 to 6 O at 1.91–2.33 Å
O: neighbours 1 to 4 Mn at 1.86–2.08 Å, 0 to 3 Cu at 1.91–2.33 Å
Volume 357.5 Å³ per formula unit, formation energy −1.490 eV/atom